## Relaxed crystal structures (calculated, from a machine-learned potential, ±6 kJ/mol per atom)

### LiMnP3O9
Space group P-1 (No. 2), 28 atoms in the conventional cell
Cell: a = 6.538 Å, b = 6.910 Å, c = 7.324 Å, α = 104.24 °, β = 92.32 °, γ = 90.64 °
Li ×2 at 0.8481 0.9264 0.1712; neighbours 4 O at 1.89–2.29 Å
Mn ×2 at 0.8541 0.4016 0.1484; neighbours 6 O at 2.03–2.28 Å
P ×2 at 0.8568 0.7587 0.5465; neighbours 4 O at 1.49–1.59 Å
P ×2 at 0.6459 0.1008 0.7749; neighbours 4 O at 1.46–1.61 Å
P ×2 at 0.6547 0.5207 0.7713; neighbours 4 O at 1.47–1.59 Å
O ×2 at 0.9603 0.2058 0.3196; neighbours 1 P at 1.49 Å, 1 Li at 2.08 Å, 1 Mn at 2.16 Å
O ×2 at 0.8887 0.7036 0.3403; neighbours 1 P at 1.49 Å, 1 Li at 2.21 Å, 1 Mn at 2.21 Å
O ×2 at 0.8220 0.1297 0.9183; neighbours 1 P at 1.50 Å, 1 Mn at 2.20 Å, 1 Li at 2.29 Å
O ×2 at 0.8276 0.5719 0.9189; neighbours 1 P at 1.51 Å, 2 Mn at 2.17–2.28 Å
O ×2 at 0.7154 0.9451 0.5876; neighbours 2 P at 1.57–1.61 Å
O ×2 at 0.7191 0.5837 0.5868; neighbours 2 P at 1.59 Å
O ×2 at 0.6398 0.2897 0.6846; neighbours 2 P at 1.57–1.60 Å
O ×2 at 0.5451 0.3966 0.1706; neighbours 1 P at 1.47 Å, 1 Mn at 2.03 Å
O ×2 at 0.5609 0.9493 0.1812; neighbours 1 P at 1.46 Å, 1 Li at 1.89 Å
Volume 160.2 Å³ per formula unit, formation energy −3375 kJ/mol

### Li13Mn3Nb2O16
Space group Cm (No. 8), 68 atoms in the conventional cell
Cell: a = 10.149 Å, b = 5.964 Å, c = 9.846 Å, β = 91.47 °
Li ×2 at 0.9993 0.0000 0.0142; neighbours 4 O at 1.79–1.94 Å
Li ×2 at 0.8491 0.0000 0.5347; neighbours 5 O at 1.89–2.44 Å
Li ×4 at 0.4572 0.1999 0.2208; neighbours 5 O at 1.90–2.46 Å
Li ×2 at 0.8314 0.0000 0.2626; neighbours 4 O at 1.92–1.97 Å
Li ×2 at 0.8344 0.0000 0.7578; neighbours 6 O at 1.95–2.46 Å
Li ×4 at 0.3863 0.2008 0.9748; neighbours 5 O at 1.90–2.33 Å
Li ×2 at 0.3376 0.0000 0.7494; neighbours 6 O at 1.97–2.27 Å
Li ×2 at 0.6697 0.0000 0.4157; neighbours 4 O at 1.78–2.01 Å
Li ×4 at 0.5690 0.3039 0.4511; neighbours 5 O at 1.88–2.19 Å
Li ×2 at 0.1866 0.0000 0.9423; neighbours 6 O at 1.90–2.27 Å
Mn ×4 at 0.5902 0.2475 0.7177; neighbours 6 O at 1.95–2.25 Å
Mn ×2 at 0.1793 0.0000 0.2161; neighbours 6 O at 1.86–2.19 Å
Nb ×2 at 0.3464 0.0000 0.4776; neighbours 6 O at 1.93–2.01 Å
Nb ×2 at 0.6602 0.0000 0.9893; neighbours 6 O at 1.89–2.14 Å
O ×4 at 0.4315 0.2342 0.5983; neighbours 4 Li at 1.89–2.46 Å, 1 Mn at 1.97 Å, 1 Nb at 2.01 Å
O ×2 at 0.8318 0.0000 0.0679; neighbours 4 Li at 1.79–2.09 Å, 1 Nb at 1.89 Å
O ×2 at 0.4995 0.0000 0.3658; neighbours 5 Li at 1.78–2.11 Å, 1 Nb at 1.93 Å
O ×4 at 0.7374 0.2363 0.8486; neighbours 4 Li at 1.90–2.12 Å, 1 Mn at 1.95 Å, 1 Nb at 2.14 Å
O ×4 at 0.5906 0.2525 0.0844; neighbours 4 Li at 1.87–2.33 Å, 1 Nb at 1.92 Å, 1 Mn at 2.15 Å
O ×4 at 0.2627 0.2401 0.3625; neighbours 5 Li at 1.90–2.46 Å, 1 Nb at 2.00 Å, 1 Mn at 2.19 Å
O ×2 at 0.3291 0.0000 0.1113; neighbours 1 Mn at 1.86 Å, 5 Li at 1.90–2.18 Å
O ×2 at 0.6686 0.0000 0.6196; neighbours 2 Mn at 1.95 Å, 3 Li at 2.01–2.14 Å
O ×2 at 0.5007 0.0000 0.8617; neighbours 3 Li at 1.97–2.02 Å, 1 Nb at 2.02 Å, 2 Mn at 2.25 Å
O ×2 at 0.1827 0.0000 0.5880; neighbours 1 Nb at 2.01 Å, 3 Li at 2.11–2.21 Å, 2 Mn at 2.20 Å
O ×2 at 0.0172 0.0000 0.3095; neighbours 5 Li at 1.88–2.08 Å, 1 Mn at 1.91 Å
O ×2 at 0.0202 0.0000 0.8188; neighbours 3 Li at 1.94–2.06 Å, 2 Mn at 1.95 Å
Volume 297.9 Å³ per formula unit, formation energy −7568 kJ/mol

### MgNd5Al4
Space group P4/mmm (No. 123), 10 atoms in the conventional cell
Cell: a = 3.679 Å, c = 18.767 Å
Nd ×2 at 0.5000 0.5000 0.1106; neighbours 4 Al at 3.15 Å, 4 Mg at 3.33 Å, 6 Nd at 3.66–4.15 Å
Nd ×2 at 0.5000 0.5000 0.3055; neighbours 8 Al at 3.18–3.21 Å, 6 Nd at 3.65–3.68 Å
Nd ×1 at 0.5000 0.5000 0.5000; neighbours 8 Al at 3.18 Å, 6 Nd at 3.65–3.68 Å
Mg ×1 at 0.0000 0.0000 0.0000; neighbours 8 Nd at 3.33 Å
Al ×2 at 0.0000 0.0000 0.2055; neighbours 8 Nd at 3.15–3.21 Å
Al ×2 at 0.0000 0.0000 0.4026; neighbours 8 Nd at 3.18 Å
Volume 254.0 Å³ per formula unit, formation energy −371 kJ/mol
Same arrangement of atoms: La4CeZn5, Th4UTe5

### Ba10N5BrCl4
Space group R-3m (No. 166), 60 atoms in the conventional cell
Cell: a = 4.093 Å, c = 113.543 Å
Ba ×6 at 0.3333 0.6667 0.3118; neighbours 3 N at 2.78 Å, 3 Br at 3.40 Å
Ba ×6 at 0.0000 0.0000 0.2457; neighbours 3 N at 2.78 Å, 3 Cl at 3.29 Å
Ba ×6 at 0.6667 0.3333 0.1796; neighbours 3 N at 2.78 Å, 3 Cl at 3.29 Å
Ba ×6 at 0.0000 0.0000 0.0473; neighbours 3 N at 2.78 Å, 3 Cl at 3.29 Å
Ba ×6 at 0.3333 0.6667 0.1134; neighbours 3 N at 2.78 Å, 3 Cl at 3.29 Å
Br ×3 at 0.6667 0.3333 0.3333; neighbours 6 Ba at 3.40 Å
N ×6 at 0.0000 0.0000 0.2989; neighbours 6 Ba at 2.78 Å
N ×6 at 0.6667 0.3333 0.2328; neighbours 6 Ba at 2.78 Å
N ×3 at 0.3333 0.6667 0.1667; neighbours 6 Ba at 2.78 Å
Cl ×6 at 0.3333 0.6667 0.0675; neighbours 6 Ba at 3.29 Å
Cl ×6 at 0.6667 0.3333 0.1336; neighbours 6 Ba at 3.29 Å
Volume 549.2 Å³ per formula unit, formation energy −2985 kJ/mol

### UCo10Si2
Space group Fmmm (No. 69), 52 atoms in the conventional cell
Cell: a = 4.737 Å, b = 11.274 Å, c = 11.577 Å
U ×4 at 0.5000 0.5000 0.5000; neighbours 16 Co at 2.83–3.06 Å, 4 Si at 3.13 Å, 2 U at 4.74 Å
Co ×16 at 0.5000 0.3250 0.3247; neighbours 11 Co at 2.42–2.93 Å, 2 Si at 2.46 Å, 1 U at 2.83 Å
Co ×16 at 0.0000 0.1113 0.1139; neighbours 2 Si at 2.34 Å, 8 Co at 2.36–2.64 Å, 2 U at 2.99 Å
Co ×8 at 0.7500 0.2500 0.0000; neighbours 10 Co at 2.36–2.50 Å, 2 U at 3.06 Å
Si ×8 at 0.7500 0.0000 0.2500; neighbours 8 Co at 2.34–2.46 Å, 2 Si at 2.37 Å, 2 U at 3.13 Å
Volume 154.6 Å³ per formula unit, formation energy −240 kJ/mol

### PtGa2
Space group I4_1/acd (No. 142), 96 atoms in the conventional cell, origin choice 2
Cell: a = 8.503 Å, c = 21.358 Å
Ga ×32 at 0.0489 0.4735 0.8120; neighbours 4 Pt at 2.54–2.62 Å, 5 Ga at 2.69–2.76 Å
Ga ×32 at 0.2764 0.6993 0.8109; neighbours 4 Pt at 2.55–2.62 Å, 5 Ga at 2.71–2.78 Å
Pt ×16 at 0.0000 0.2500 0.0195; neighbours 8 Ga at 2.55–2.61 Å, 2 Pt at 3.20 Å
Pt ×16 at 0.6884 0.0616 0.8750; neighbours 8 Ga at 2.54–2.62 Å, 2 Pt at 3.20 Å
Volume 48.3 Å³ per formula unit, formation energy −180 kJ/mol

### Nb3Si
Space group Pm-3n (No. 223), 8 atoms in the conventional cell
Cell: a = 5.077 Å
Nb ×6 at 0.5000 0.0000 0.2500; neighbours 10 Nb at 2.54–3.11 Å, 4 Si at 2.84 Å
Si ×2 at 0.0000 0.0000 0.0000; neighbours 12 Nb at 2.84 Å
Volume 65.4 Å³ per formula unit, formation energy −145 kJ/mol
Same arrangement of atoms: V3Pb, V3Si, Ti3Au, Nb3Rh

### DyZnSn
Space group P6_3/mmc (No. 194), 12 atoms in the conventional cell
Cell: a = 4.433 Å, c = 15.853 Å
Dy ×2 at 0.0000 0.0000 0.7500; neighbours 6 Zn at 2.94 Å, 6 Sn at 3.35 Å, 8 Dy at 3.96–4.43 Å
Dy ×2 at 0.0000 0.0000 0.5000; neighbours 6 Sn at 3.13 Å, 6 Zn at 3.59 Å, 8 Dy at 3.96–4.43 Å
Zn ×4 at 0.6667 0.3333 0.6588; neighbours 3 Sn at 2.66 Å, 1 Zn at 2.89 Å, 6 Dy at 2.94–3.59 Å
Sn ×4 at 0.6667 0.3333 0.1141; neighbours 3 Zn at 2.66 Å, 6 Dy at 3.13–3.35 Å
Volume 67.5 Å³ per formula unit, formation energy −202 kJ/mol
Same arrangement of atoms: TmZnSn, HoZnSn, YZnSn, SmZnSn

---

## Relaxed crystal structures (±1.2 kcal/mol per atom)

### LiMnVO4
Space group Pnma (No. 62), 28 atoms in the conventional cell
Cell: a = 10.586 Å, b = 6.150 Å, c = 4.900 Å
Li ×4 at 0.5000 0.0000 0.0000; neighbours 6 O at 2.15–2.18 Å
Mn ×4 at 0.7271 0.2500 0.5212; neighbours 6 O at 2.11–2.29 Å
V ×4 at 0.9107 0.2500 0.0813; neighbours 4 O at 1.70–1.73 Å
O ×4 at 0.0591 0.2500 0.2167; neighbours 1 V at 1.70 Å, 1 Mn at 2.13 Å, 2 Li at 2.16 Å
O ×4 at 0.4083 0.2500 0.7667; neighbours 1 V at 1.70 Å, 2 Li at 2.15 Å, 1 Mn at 2.18 Å
O ×8 at 0.3369 0.0291 0.2701; neighbours 1 V at 1.73 Å, 2 Mn at 2.11–2.29 Å, 1 Li at 2.18 Å
Volume 79.8 Å³ per formula unit, formation energy -386 kcal/mol

### Tl4MgW2O8
Space group P1 (No. 1), 15 atoms in the conventional cell
Cell: a = 5.553 Å, b = 6.968 Å, c = 8.441 Å, α = 80.63 °, β = 77.88 °, γ = 66.94 °
Mg ×1 at 0.4449 0.4867 0.2424; neighbours 4 O at 1.99–2.09 Å
Tl ×1 at 0.3277 0.1519 0.0954; neighbours 1 O at 2.71 Å
Tl ×1 at 0.5713 0.7307 0.8258; neighbours 4 O at 2.57–2.91 Å
Tl ×1 at 0.0095 0.0121 0.5340; neighbours 4 O at 2.63–2.89 Å
Tl ×1 at 0.9251 0.0388 0.9745; neighbours 2 O at 2.66–2.88 Å
W ×1 at 0.2524 0.3828 0.6457; neighbours 4 O at 1.76–1.84 Å
W ×1 at 0.8237 0.6235 0.3303; neighbours 5 O at 1.77–2.33 Å
O ×1 at 0.0897 0.6464 0.1727; neighbours 1 W at 1.81 Å, 1 Mg at 2.01 Å, 1 Tl at 2.88 Å
O ×1 at 0.7648 0.3804 0.3651; neighbours 1 W at 1.82 Å, 1 Mg at 2.07 Å, 1 Tl at 2.71 Å
O ×1 at 0.5369 0.7534 0.2301; neighbours 1 W at 1.80 Å, 1 Mg at 2.09 Å, 1 Tl at 2.71 Å
O ×1 at 0.5217 0.1537 0.6924; neighbours 1 W at 1.76 Å, 2 Tl at 2.63–2.91 Å
O ×1 at 0.2936 0.6065 0.6883; neighbours 1 W at 1.76 Å, 2 Tl at 2.57–2.89 Å
O ×1 at 0.9626 0.3635 0.7697; neighbours 1 W at 1.77 Å, 2 Tl at 2.66 Å
O ×1 at 0.7651 0.7627 0.5013; neighbours 1 W at 1.77 Å, 2 Tl at 2.66–2.73 Å
O ×1 at 0.2108 0.4068 0.4320; neighbours 2 W at 1.84–2.33 Å, 1 Mg at 1.99 Å
Volume 292.7 Å³ per formula unit, formation energy -550 kcal/mol

### K4ZrH10C8O21
Space group P2_1/c (No. 14), 176 atoms in the conventional cell
Cell: a = 11.215 Å, b = 12.455 Å, c = 14.955 Å, β = 93.10 °
K ×4 at 0.0366 0.5404 0.2971; neighbours 9 O at 2.64–3.21 Å
K ×4 at 0.4084 0.3519 0.2320; neighbours 9 O at 2.62–3.30 Å
K ×4 at 0.1216 0.1934 0.6343; neighbours 8 O at 2.68–3.09 Å
K ×4 at 0.5432 0.6951 0.5135; neighbours 8 O at 2.61–3.08 Å
Zr ×4 at 0.7578 0.3378 0.3231; neighbours 7 O at 2.10–2.26 Å
H ×4 at 0.3938 0.3704 0.8415; neighbours 1 O at 0.97 Å
H ×4 at 0.2934 0.3563 0.9083; neighbours 1 O at 0.97 Å
H ×4 at 0.1762 0.1977 0.3065; neighbours 1 O at 0.97 Å
H ×4 at 0.0612 0.2614 0.3167; neighbours 1 O at 0.97 Å
H ×4 at 0.6349 0.5545 0.9556; neighbours 1 O at 0.96 Å
H ×4 at 0.5001 0.5830 0.9449; neighbours 1 O at 0.97 Å
H ×4 at 0.1413 0.0321 0.4790; neighbours 1 O at 0.97 Å
H ×4 at 0.1078 0.1312 0.4224; neighbours 1 O at 0.97 Å
H ×4 at 0.8321 0.6085 0.5083; neighbours 1 O at 0.97 Å
H ×4 at 0.7697 0.5901 0.5971; neighbours 1 O at 1.00 Å
C ×4 at 0.7105 0.3924 0.1282; neighbours 2 O at 1.22–1.29 Å, 1 C at 1.54 Å
C ×4 at 0.8476 0.3819 0.1406; neighbours 2 O at 1.22–1.29 Å, 1 C at 1.54 Å
C ×4 at 0.9232 0.3583 0.4874; neighbours 2 O at 1.23–1.28 Å, 1 C at 1.55 Å
C ×4 at 0.7964 0.3486 0.5235; neighbours 2 O at 1.21–1.30 Å, 1 C at 1.55 Å
C ×4 at 0.6912 0.5713 0.3452; neighbours 2 O at 1.22–1.26 Å, 1 C at 1.60 Å
C ×4 at 0.5826 0.4926 0.3632; neighbours 1 O at 1.17 Å, 1 C at 1.60 Å
C ×4 at 0.6116 0.1351 0.3219; neighbours 2 O at 1.23–1.29 Å, 1 C at 1.54 Å
C ×4 at 0.7433 0.0996 0.3339; neighbours 2 O at 1.22–1.29 Å, 1 C at 1.54 Å
O ×4 at 0.6571 0.3755 0.2011; neighbours 1 C at 1.29 Å, 1 Zr at 2.14 Å, 1 K at 2.87 Å
O ×4 at 0.6624 0.4146 0.0553; neighbours 1 C at 1.22 Å
O ×4 at 0.8850 0.3593 0.2217; neighbours 1 C at 1.29 Å, 1 Zr at 2.15 Å, 2 K at 3.01–3.09 Å
O ×4 at 0.9107 0.3958 0.0777; neighbours 1 C at 1.22 Å, 1 K at 2.71 Å
O ×4 at 0.9244 0.3579 0.4016; neighbours 1 C at 1.28 Å, 1 Zr at 2.17 Å, 1 K at 3.07 Å
O ×4 at 0.0109 0.3645 0.5399; neighbours 1 C at 1.23 Å, 2 K at 2.79–2.81 Å
O ×4 at 0.7134 0.3429 0.4594; neighbours 1 C at 1.30 Å, 1 Zr at 2.12 Å, 1 K at 2.97 Å
O ×4 at 0.7817 0.3431 0.6032; neighbours 1 C at 1.21 Å, 1 K at 2.86 Å
O ×4 at 0.7821 0.5175 0.3279; neighbours 1 C at 1.26 Å, 1 Zr at 2.26 Å, 1 K at 2.93 Å
O ×4 at 0.6736 0.6674 0.3485; neighbours 1 C at 1.22 Å, 3 K at 2.73–2.96 Å
O ×4 at 0.1997 0.3874 0.2969; neighbours 3 K at 2.62–2.73 Å
O ×4 at 0.4949 0.5110 0.3998; neighbours 1 C at 1.17 Å, 3 K at 2.89–3.30 Å
O ×4 at 0.5984 0.2378 0.3244; neighbours 1 C at 1.29 Å, 1 Zr at 2.18 Å, 2 K at 2.85–3.08 Å
O ×4 at 0.5318 0.0686 0.3109; neighbours 1 C at 1.23 Å, 1 K at 2.86 Å
O ×4 at 0.8171 0.1777 0.3227; neighbours 1 C at 1.29 Å, 1 Zr at 2.10 Å, 1 K at 3.02 Å
O ×4 at 0.7700 0.0071 0.3515; neighbours 1 C at 1.22 Å, 3 K at 2.78–3.21 Å
O ×4 at 0.6686 0.6785 0.1409; neighbours 2 H at 0.97 Å, 2 K at 2.79–3.03 Å
O ×4 at 0.9104 0.6902 0.1972; neighbours 2 H at 0.97 Å, 2 K at 2.74–2.95 Å
O ×4 at 0.5799 0.8862 0.4484; neighbours 2 H at 0.96 Å, 2 K at 2.61–2.74 Å
O ×4 at 0.8415 0.6077 0.0265; neighbours 2 H at 0.97 Å, 1 K at 2.68 Å
O ×4 at 0.7555 0.5890 0.5304; neighbours 2 H at 0.97–1.00 Å, 1 K at 2.72 Å
Volume 521.5 Å³ per formula unit, formation energy -1434 kcal/mol

### GeO2
Space group Pbcn (No. 60), 12 atoms in the conventional cell
Cell: a = 4.280 Å, b = 5.293 Å, c = 4.742 Å
Ge ×4 at 0.5000 0.6585 0.2500; neighbours 6 O at 1.85–1.92 Å
O ×8 at 0.7680 0.1129 0.5794; neighbours 3 Ge at 1.85–1.92 Å
Volume 26.9 Å³ per formula unit, formation energy -136 kcal/mol

### CuH8C2NBr3O
Space group P-1 (No. 2), 32 atoms in the conventional cell
Cell: a = 6.382 Å, b = 8.075 Å, c = 8.741 Å, α = 67.79 °, β = 79.18 °, γ = 78.14 °
Cu ×2 at 0.2622 0.0721 0.3919; neighbours 5 Br at 2.41–2.82 Å
H ×2 at 0.8457 0.1918 0.0662; neighbours 1 N at 1.03 Å
H ×2 at 0.3624 0.6230 0.7215; neighbours 1 O at 0.97 Å
H ×2 at 0.7061 0.5379 0.5929; neighbours 1 C at 1.09 Å
H ×2 at 0.8790 0.4737 0.8476; neighbours 1 C at 1.09 Å
H ×2 at 0.4434 0.6433 0.2949; neighbours 1 C at 1.09 Å
H ×2 at 0.9372 0.2918 0.7715; neighbours 1 C at 1.09 Å
H ×2 at 0.6638 0.1478 0.9804; neighbours 1 N at 1.02 Å
H ×2 at 0.6046 0.3192 0.0516; neighbours 1 N at 1.03 Å
C ×2 at 0.6345 0.4596 0.7163; neighbours 2 H at 1.09 Å, 1 O at 1.43 Å, 1 C at 1.50 Å
C ×2 at 0.1895 0.6277 0.1732; neighbours 2 H at 1.09 Å, 1 N at 1.49 Å, 1 C at 1.50 Å
Br ×2 at 0.6276 0.9122 0.3599; neighbours 2 Cu at 2.44 Å
Br ×2 at 0.9202 0.2489 0.4423; neighbours 2 Cu at 2.41–2.82 Å
Br ×2 at 0.7800 0.8742 0.8917; neighbours 1 Cu at 2.41 Å
N ×2 at 0.2761 0.7496 0.0082; neighbours 3 H at 1.02 Å, 1 C at 1.49 Å
O ×2 at 0.5181 0.4260 0.2122; neighbours 1 H at 0.97 Å, 1 C at 1.43 Å
Volume 202.6 Å³ per formula unit, formation energy -171 kcal/mol

### CdCr2Se4
Space group Fd-3m (No. 227), 56 atoms in the conventional cell, origin choice 2
Cell: a = 10.716 Å
Cr ×16 at 0.0000 0.5000 0.5000; neighbours 6 Se at 2.53 Å
Cd ×8 at 0.8750 0.3750 0.8750; neighbours 4 Se at 2.59 Å
Se ×32 at 0.0143 0.5143 0.7357; neighbours 3 Cr at 2.53 Å, 1 Cd at 2.59 Å
Volume 153.8 Å³ per formula unit, formation energy -121 kcal/mol
Same arrangement of atoms: MgY2Se4, HgCr2O4, MgIn2Se4, MgGa2S4